## Crystal structures (calculated, ±5 kJ/mol per atom)

### LiMg14La
Space group P-6m2 (No. 187), 16 atoms in the conventional cell
Cell: a = 6.559 Å, c = 10.310 Å
Li ×1 at 0.6667 0.3333 0.0000; neighbours 12 Mg at 3.12–3.28 Å
La ×1 at 0.6667 0.3333 0.5000; neighbours 12 Mg at 3.28 Å
Mg ×3 at 0.6635 0.8317 0.0000; neighbours 10 Mg at 3.13–3.31 Å, 2 Li at 3.28 Å
Mg ×3 at 0.6833 0.8416 0.5000; neighbours 10 Mg at 3.12–3.44 Å, 2 La at 3.28 Å
Mg ×6 at 0.8334 0.1666 0.2407; neighbours 1 Li at 3.12 Å, 10 Mg at 3.13–3.29 Å, 1 La at 3.28 Å
Mg ×2 at 0.3333 0.6667 0.2614; neighbours 12 Mg at 3.16–3.29 Å
Volume 384.1 Å³ per formula unit, formation energy 2 kJ/mol
Same arrangement of atoms: Mg14HfSn, Mg14CrW, Mg14MnCu, Mg14CeAl

### LiMg14LaO16
Space group Amm2 (No. 38), 64 atoms in the conventional cell
Cell: a = 4.248 Å, b = 12.238 Å, c = 12.232 Å
Li ×2 at 0.0000 0.5000 0.5012; neighbours 6 O at 2.12–2.22 Å
La ×2 at 0.0000 0.5000 0.0106; neighbours 6 O at 2.18–2.38 Å
Mg ×4 at 0.0000 0.7462 0.7530; neighbours 6 O at 1.99–2.12 Å
Mg ×4 at 0.5000 0.8769 0.8812; neighbours 6 O at 2.06–2.30 Å
Mg ×4 at 0.5000 0.6172 0.6190; neighbours 6 O at 2.08–2.31 Å
Mg ×4 at 0.5000 0.6437 0.1387; neighbours 5 O at 1.94–2.15 Å
Mg ×4 at 0.5000 0.3706 0.8638; neighbours 6 O at 1.98–2.25 Å
Mg ×4 at 0.0000 0.7643 0.0009; neighbours 6 O at 2.04–2.29 Å
Mg ×2 at 0.0000 0.5000 0.7373; neighbours 6 O at 2.05–2.27 Å
Mg ×2 at 0.0000 0.5000 0.2678; neighbours 6 O at 2.02–2.34 Å
O ×4 at 0.0000 0.3733 0.6275; neighbours 5 Mg at 2.04–2.13 Å, 1 Li at 2.19 Å
O ×4 at 0.0000 0.6320 0.8681; neighbours 5 Mg at 1.99–2.29 Å, 1 La at 2.38 Å
O ×4 at 0.0000 0.1281 0.8725; neighbours 5 Mg at 2.02–2.13 Å, 1 Li at 2.22 Å
O ×4 at 0.0000 0.3606 0.1366; neighbours 5 Mg at 2.00–2.34 Å, 1 La at 2.30 Å
O ×4 at 0.5000 0.7496 0.0029; neighbours 6 Mg at 2.11–2.25 Å
O ×2 at 0.5000 0.5000 0.7431; neighbours 6 Mg at 2.09–2.17 Å
O ×2 at 0.5000 0.5000 0.2396; neighbours 6 Mg at 2.15–2.30 Å
O ×2 at 0.5000 0.5000 0.4959; neighbours 4 Mg at 2.06–2.08 Å, 2 Li at 2.12 Å
O ×4 at 0.5000 0.7483 0.7544; neighbours 6 Mg at 1.94–2.31 Å
O ×2 at 0.5000 0.5000 0.9698; neighbours 2 Mg at 2.05 Å, 2 La at 2.18 Å
Volume 317.9 Å³ per formula unit, formation energy -9269 kJ/mol

### LiMg14LaO16
Space group Pm (No. 6), 32 atoms in the conventional cell
Cell: a = 8.637 Å, b = 4.248 Å, c = 8.643 Å, β = 90.02 °
Li ×1 at 0.9933 0.5000 0.9991; neighbours 6 O at 1.99–2.29 Å
La ×1 at 0.4903 0.5000 0.0100; neighbours 6 O at 2.18–2.38 Å
Mg ×1 at 0.9994 0.5000 0.5001; neighbours 6 O at 2.03–2.15 Å
Mg ×1 at 0.5014 0.5000 0.5062; neighbours 6 O at 1.97–2.18 Å
Mg ×1 at 0.7696 0.0000 0.9944; neighbours 6 O at 1.93–2.24 Å
Mg ×1 at 0.2131 0.0000 0.9962; neighbours 5 O at 1.90–2.16 Å
Mg ×1 at 0.7588 0.0000 0.5018; neighbours 6 O at 2.08–2.25 Å
Mg ×1 at 0.2457 0.0000 0.5041; neighbours 6 O at 2.09–2.27 Å
Mg ×1 at 0.9953 0.0000 0.2451; neighbours 6 O at 2.11–2.29 Å
Mg ×1 at 0.5045 0.0000 0.2799; neighbours 5 O at 1.95–2.14 Å
Mg ×1 at 0.9977 0.0000 0.7513; neighbours 6 O at 2.09–2.21 Å
Mg ×1 at 0.5064 0.0000 0.7359; neighbours 6 O at 1.99–2.23 Å
Mg ×1 at 0.7641 0.5000 0.2550; neighbours 6 O at 2.04–2.27 Å
Mg ×1 at 0.2328 0.5000 0.2579; neighbours 6 O at 2.01–2.33 Å
Mg ×1 at 0.7636 0.5000 0.7469; neighbours 6 O at 2.05–2.28 Å
Mg ×1 at 0.2349 0.5000 0.7450; neighbours 6 O at 2.03–2.29 Å
O ×1 at 0.9997 0.5000 0.2636; neighbours 5 Mg at 2.01–2.13 Å, 1 Li at 2.29 Å
O ×1 at 0.5023 0.5000 0.2770; neighbours 5 Mg at 1.98–2.33 Å, 1 La at 2.31 Å
O ×1 at 0.0001 0.5000 0.7352; neighbours 5 Mg at 2.03–2.13 Å, 1 Li at 2.28 Å
O ×1 at 0.4997 0.5000 0.7343; neighbours 5 Mg at 1.97–2.29 Å, 1 La at 2.38 Å
O ×1 at 0.7461 0.0000 0.2529; neighbours 6 Mg at 2.10–2.24 Å
O ×1 at 0.2599 0.0000 0.2413; neighbours 6 Mg at 2.14–2.29 Å
O ×1 at 0.7564 0.0000 0.7423; neighbours 6 Mg at 2.08–2.18 Å
O ×1 at 0.2485 0.0000 0.7530; neighbours 6 Mg at 2.12–2.23 Å
O ×1 at 0.9934 0.0000 0.0012; neighbours 4 Mg at 1.90–2.16 Å, 2 Li at 2.12 Å
O ×1 at 0.5315 0.0000 0.9701; neighbours 2 Mg at 2.04–2.07 Å, 2 La at 2.18 Å
O ×1 at 0.0035 0.0000 0.4959; neighbours 6 Mg at 2.09–2.21 Å
O ×1 at 0.4983 0.0000 0.5055; neighbours 6 Mg at 1.95–2.25 Å
O ×1 at 0.7632 0.5000 0.0006; neighbours 1 Li at 1.99 Å, 4 Mg at 2.13–2.20 Å, 1 La at 2.36 Å
O ×1 at 0.2254 0.5000 0.9983; neighbours 1 Li at 2.00 Å, 4 Mg at 2.13–2.24 Å, 1 La at 2.29 Å
O ×1 at 0.7522 0.5000 0.5001; neighbours 6 Mg at 2.12–2.17 Å
O ×1 at 0.2488 0.5000 0.4998; neighbours 6 Mg at 2.10–2.18 Å
Volume 317.1 Å³ per formula unit, formation energy -9263 kJ/mol

### LiLa4MnO8
Space group I4_1/amd (No. 141), 56 atoms in the conventional cell, origin choice 2
Cell: a = 5.324 Å, c = 25.792 Å
Li ×4 at 0.5000 0.7500 0.3750; neighbours 6 O at 1.90–2.32 Å
La ×8 at 0.5000 0.7500 0.5559; neighbours 9 O at 2.34–2.72 Å
La ×8 at 0.0000 0.7500 0.4430; neighbours 9 O at 2.39–2.72 Å
Mn ×4 at 0.0000 0.7500 0.6250; neighbours 6 O at 1.86–2.30 Å
O ×8 at 0.5000 0.7500 0.4651; neighbours 1 Li at 2.32 Å, 5 La at 2.34–2.72 Å
O ×8 at 0.5000 0.2500 0.2143; neighbours 1 Mn at 2.30 Å, 5 La at 2.39–2.72 Å
O ×16 at 0.2471 0.4971 0.3750; neighbours 1 Mn at 1.86 Å, 1 Li at 1.90 Å, 4 La at 2.57–2.59 Å
Volume 182.7 Å³ per formula unit, formation energy -4470 kJ/mol
Same arrangement of atoms: LiCoLa4O8

---

## LiMg14La polymorphs (±7 meV/atom)

a) Amm2, 383.1 Å³ per formula unit, relative energy 13 meV/atom
   Li: 8 Mg at 3.04–3.24 Å, 2 La at 3.21 Å
   La: 2 Li at 3.21 Å, 14 Mg at 3.24–4.35 Å
   Mg: 8 to 12 Mg at 3.11–3.36 Å, 0 to 1 Li at 3.04–3.24 Å, 0 to 2 La at 3.24–4.35 Å

b) P-6m2, 384.1 Å³ per formula unit, relative energy 0 meV/atom
   Li: 12 Mg at 3.12–3.28 Å
   La: 12 Mg at 3.28 Å
   Mg: 10 to 12 Mg at 3.12–3.44 Å, 0 to 2 Li at 3.12–3.28 Å, 0 to 2 La at 3.28 Å

---

## MgLa3 polymorphs

1) I4/mmm, 133.3 Å³ per formula unit, relative energy 18 meV/atom
   La: 4 Mg at 3.57 Å, 12 La at 3.63–5.06 Å
   La: 12 La at 3.57–5.06 Å, 4 Mg at 3.63 Å
   Mg: 12 La at 3.57–3.63 Å

2) Pm-3m, 134.4 Å³ per formula unit, relative energy 16 meV/atom
   La: 14 La at 3.62–5.12 Å, 4 Mg at 3.62 Å
   Mg: 12 La at 3.62 Å

3) Imm2, 138.1 Å³ per formula unit, relative energy 0 meV/atom
   La: 4 Mg at 3.50 Å, 10 La at 3.87–3.97 Å
   La: 2 Mg at 3.35 Å, 10 La at 3.56–3.97 Å
   Mg: 8 La at 3.35–3.51 Å

4) P6_3/mmc, 134.5 Å³ per formula unit, relative energy 26 meV/atom
   La: 12 La at 3.49–5.05 Å, 4 Mg at 3.53–3.66 Å
   Mg: 12 La at 3.53–3.66 Å

5) Pmm2, 134.0 Å³ per formula unit, relative energy 28 meV/atom
   La: 10 La at 3.40–3.77 Å, 2 Mg at 3.64 Å
   La: 10 La at 3.40–4.68 Å, 4 Mg at 3.54 Å
   La: 4 Mg at 3.51–3.66 Å, 10 La at 3.57–4.68 Å
   Mg: 10 La at 3.51–3.66 Å